# Crystal structures (calculated, ±0.03 eV per atom)

RbSr2MgNb3O10
Space group P1 (No. 1), 17 atoms in the conventional cell
Cell: a = 3.962 Å, b = 3.978 Å, c = 16.771 Å, α = 90.45 °, β = 90.14 °, γ = 90.00 °
Rb ×1 at 0.4830 0.5136 0.4030
Sr ×1 at 0.4805 0.5041 0.1353
Sr ×1 at 0.4777 0.4960 0.8851
Mg ×1 at 0.9766 0.4873 0.6314
Nb ×1 at 0.9792 0.0000 0.0084
Nb ×1 at 0.9817 0.0082 0.2573
Nb ×1 at 0.9763 0.9919 0.7651
O ×1 at 0.9759 0.9880 0.6493
O ×1 at 0.9828 0.0117 0.3643
O ×1 at 0.4767 0.9926 0.7836
O ×1 at 0.9765 0.4919 0.7616
O ×1 at 0.4815 0.0075 0.2381
O ×1 at 0.9816 0.5076 0.2389
O ×1 at 0.9791 0.5000 0.0058
O ×1 at 0.4791 0.9999 0.0050
O ×1 at 0.9803 0.0038 0.1238
O ×1 at 0.9778 0.9961 0.8890
Volume 264.3 Å³ per formula unit, formation energy -48.59 eV per formula unit

---

Ba3Cu9La3Pr3O22
Space group P1 (No. 1), 40 atoms in the conventional cell
Cell: a = 5.506 Å, b = 8.627 Å, c = 11.971 Å, α = 74.27 °, β = 77.71 °, γ = 72.70 °
Ba ×1 at 0.4563 0.9324 0.1699
Ba ×1 at 0.7651 0.2637 0.1820
Ba ×1 at 0.8967 0.3971 0.8182
La ×1 at 0.0859 0.6036 0.1820
La ×1 at 0.2050 0.7384 0.8308
La ×1 at 0.5776 0.0757 0.8183
Pr ×1 at 0.0023 0.5007 0.5005
Pr ×1 at 0.6637 0.1674 0.5011
Pr ×1 at 0.3401 0.8318 0.4993
Cu ×1 at 0.8851 0.8817 0.3503
Cu ×1 at 0.5485 0.5467 0.3512
Cu ×1 at 0.2142 0.2131 0.3521
Cu ×1 at 0.7816 0.7839 0.6546
Cu ×1 at 0.4516 0.4560 0.6484
Cu ×1 at 0.1229 0.1183 0.6542
Cu ×1 at 0.6654 0.6532 0.9998
Cu ×1 at 0.3221 0.3507 0.9953
Cu ×1 at 0.0090 0.9863 0.0008
O ×1 at 0.9560 0.9325 0.1628
O ×1 at 0.6528 0.6012 0.1619
O ×1 at 0.2608 0.3114 0.1572
O ×1 at 0.6542 0.7046 0.8393
O ×1 at 0.3860 0.3931 0.8350
O ×1 at 0.1499 0.0629 0.8462
O ×1 at 0.7164 0.7077 0.3637
O ×1 at 0.3739 0.3774 0.3656
O ×1 at 0.0390 0.0387 0.3814
O ×1 at 0.2102 0.7049 0.3666
O ×1 at 0.8767 0.3755 0.3716
O ×1 at 0.5428 0.0424 0.3688
O ×1 at 0.6320 0.6259 0.6220
O ×1 at 0.2940 0.2954 0.6257
O ×1 at 0.9461 0.9508 0.6627
O ×1 at 0.1259 0.6313 0.6353
O ×1 at 0.7869 0.2824 0.6408
O ×1 at 0.4586 0.9582 0.6329
O ×1 at 0.3204 0.7498 0.0174
O ×1 at 0.6211 0.1871 0.9946
O ×1 at 0.0220 0.5276 0.9850
O ×1 at 0.8143 0.8718 0.9547
Volume 517.1 Å³ per formula unit, formation energy -89.26 eV per formula unit


# Crystal structures (±5 kJ/mol per atom)

### Pb2HBO4
Space group C2/m (No. 12), 32 atoms in the conventional cell
Cell: a = 12.733 Å, b = 5.656 Å, c = 7.375 Å, β = 116.19 °
B ×4 at 0.8273 0.5000 0.8386; neighbours 3 O at 1.36–1.40 Å
H ×4 at 0.9530 0.5000 0.1135; neighbours 1 O at 1.00 Å
Pb ×4 at 0.5546 0.5000 0.7636; neighbours 3 O at 2.20–2.27 Å
Pb ×4 at 0.6563 0.0000 0.5686; neighbours 6 O at 2.23–2.99 Å
O ×4 at 0.9093 0.5000 0.7666; neighbours 1 B at 1.36 Å, 1 Pb at 2.23 Å
O ×4 at 0.8654 0.5000 0.0479; neighbours 1 H at 1.00 Å, 1 B at 1.40 Å, 1 Pb at 2.96 Å
O ×4 at 0.7113 0.5000 0.7096; neighbours 1 B at 1.36 Å, 3 Pb at 2.20–2.99 Å
O ×4 at 0.5000 0.2447 0.5000; neighbours 4 Pb at 2.27–2.29 Å
Volume 119.1 Å³ per formula unit, formation energy -1272 kJ/mol

---

### CaSnS3
Space group P2_1 (No. 4), 30 atoms in the conventional cell
Cell: a = 8.767 Å, b = 6.854 Å, c = 12.347 Å, β = 103.12 °
Ca ×2 at 0.9446 0.2752 0.4061; neighbours 7 S at 2.79–2.91 Å
Ca ×2 at 0.3464 0.1537 0.8443; neighbours 8 S at 2.80–3.05 Å
Ca ×2 at 0.1297 0.6900 0.9259; neighbours 7 S at 2.73–3.11 Å
Sn ×2 at 0.8098 0.2264 0.6980; neighbours 5 S at 2.45–2.60 Å
Sn ×2 at 0.4224 0.2485 0.4635; neighbours 3 S at 2.56–2.69 Å
Sn ×2 at 0.3736 0.1491 0.1942; neighbours 5 S at 2.62–3.21 Å
S ×2 at 0.5263 0.2377 0.6859; neighbours 3 Sn at 2.46–3.21 Å, 1 Ca at 2.84 Å
S ×2 at 0.2183 0.5093 0.4753; neighbours 2 Sn at 2.56–2.57 Å, 2 Ca at 2.85–2.91 Å
S ×2 at 0.1847 0.9959 0.4373; neighbours 2 Sn at 2.50–2.67 Å, 2 Ca at 2.81–2.88 Å
S ×2 at 0.1847 0.4864 0.7485; neighbours 1 S at 2.09 Å, 3 Ca at 2.73–2.80 Å
S ×2 at 0.0310 0.0149 0.7797; neighbours 1 Sn at 2.45 Å, 3 Ca at 2.86 Å
S ×2 at 0.8747 0.4143 0.8854; neighbours 2 Sn at 2.60–2.71 Å, 2 Ca at 2.80–2.88 Å
S ×2 at 0.3661 0.4285 0.0392; neighbours 1 S at 2.14 Å, 1 Sn at 2.70 Å, 3 Ca at 2.85–3.03 Å
S ×2 at 0.4340 0.9160 0.0322; neighbours 1 S at 2.14 Å, 1 Sn at 2.70 Å, 3 Ca at 2.80–3.11 Å
S ×2 at 0.6732 0.2341 0.2391; neighbours 1 S at 2.09 Å, 1 Sn at 2.62 Å, 3 Ca at 2.79–3.05 Å
Volume 120.4 Å³ per formula unit, formation energy -514 kJ/mol

---

### CaMn8O13F3
Space group P1 (No. 1), 25 atoms in the conventional cell
Cell: a = 5.636 Å, b = 6.649 Å, c = 6.936 Å, α = 83.89 °, β = 84.59 °, γ = 86.81 °
Ca ×1 at 0.0259 0.7080 0.1232; neighbours 1 F at 2.13 Å, 7 O at 2.14–2.87 Å
Mn ×1 at 0.6779 0.1132 0.6469; neighbours 5 O at 1.90–2.26 Å, 1 F at 2.05 Å
Mn ×1 at 0.3138 0.3800 0.8736; neighbours 4 O at 1.88–2.02 Å, 2 F at 2.07–2.17 Å
Mn ×1 at 0.8583 0.1420 0.1323; neighbours 4 O at 1.92–2.02 Å, 2 F at 2.05–2.22 Å
Mn ×1 at 0.8576 0.6246 0.6281; neighbours 5 O at 1.81–2.00 Å, 1 F at 1.99 Å
Mn ×1 at 0.2184 0.9483 0.7459; neighbours 6 O at 1.84–2.42 Å, 1 Mn at 2.70 Å
Mn ×1 at 0.1215 0.3489 0.3973; neighbours 6 O at 1.85–2.25 Å
Mn ×1 at 0.3949 0.8693 0.3856; neighbours 5 O at 1.85–2.05 Å, 1 F at 1.90 Å, 2 Mn at 2.70–2.77 Å
Mn ×1 at 0.5589 0.6588 0.0714; neighbours 4 O at 1.82–2.01 Å, 1 F at 2.04 Å, 1 Mn at 2.77 Å
O ×1 at 0.9286 0.0653 0.8678; neighbours 3 Mn at 1.93–2.17 Å, 1 Ca at 2.87 Å
O ×1 at 0.4242 0.1057 0.8494; neighbours 3 Mn at 1.85–1.91 Å
O ×1 at 0.3578 0.1318 0.4722; neighbours 4 Mn at 1.90–2.26 Å
O ×1 at 0.3157 0.6588 0.8952; neighbours 3 Mn at 1.88–2.15 Å, 1 Ca at 2.20 Å
O ×1 at 0.0979 0.4161 0.6539; neighbours 3 Mn at 1.87–2.02 Å
O ×1 at 0.8079 0.6676 0.8844; neighbours 2 Mn at 1.82 Å, 1 Ca at 2.20 Å
O ×1 at 0.8821 0.1646 0.4156; neighbours 3 Mn at 1.86–2.00 Å
O ×1 at 0.0893 0.8158 0.5634; neighbours 3 Mn at 1.84–2.05 Å
O ×1 at 0.8757 0.5456 0.3856; neighbours 2 Mn at 1.81–1.85 Å, 1 Ca at 2.14 Å
O ×1 at 0.0932 0.3430 0.1170; neighbours 3 Mn at 1.92–2.00 Å, 1 Ca at 2.44 Å
O ×1 at 0.5927 0.8320 0.5852; neighbours 4 Mn at 1.85–2.42 Å
O ×1 at 0.3582 0.6099 0.3043; neighbours 3 Mn at 1.89–2.25 Å, 1 Ca at 2.38 Å
O ×1 at 0.6568 0.8971 0.1966; neighbours 3 Mn at 1.88–2.02 Å, 1 Ca at 2.41 Å
F ×1 at 0.6157 0.4142 0.6809; neighbours 3 Mn at 1.99–2.07 Å
F ×1 at 0.5840 0.3510 0.0783; neighbours 3 Mn at 2.04–2.17 Å
F ×1 at 0.1976 0.9682 0.1859; neighbours 2 Mn at 1.90–2.22 Å, 1 Ca at 2.13 Å
Volume 257.0 Å³ per formula unit, formation energy -4917 kJ/mol

---

### BaCuInF7
Space group C2/c (No. 15), 40 atoms in the conventional cell
Cell: a = 9.536 Å, b = 9.538 Å, c = 7.687 Å, β = 126.93 °
Ba ×4 at 0.0000 0.3881 0.7500; neighbours 12 F at 2.66–3.50 Å
In ×4 at 0.5000 0.5000 0.5000; neighbours 6 F at 2.00–2.14 Å
Cu ×4 at 0.2500 0.7500 0.0000; neighbours 4 F at 1.85–1.97 Å
F ×8 at 0.7245 0.3776 0.1801; neighbours 1 Cu at 1.97 Å, 1 In at 2.07 Å, 2 Ba at 3.24–3.50 Å
F ×4 at 0.0000 0.0988 0.2500; neighbours 2 In at 2.14 Å
F ×8 at 0.1146 0.6151 0.0089; neighbours 1 Cu at 1.85 Å, 2 Ba at 2.66–2.69 Å
F ×8 at 0.8575 0.1529 0.5033; neighbours 1 In at 2.00 Å, 2 Ba at 2.72–2.75 Å
Volume 139.7 Å³ per formula unit, formation energy -2841 kJ/mol